Relaxed crystal structures (computed, from a machine-learned potential, ±5 kJ/mol per atom)

TaW2O8
Space group Pc (No. 7), 22 atoms in the conventional cell
Cell: a = 4.949 Å, b = 5.804 Å, c = 10.430 Å, β = 117.53 °
Ta ×2 at 0.0131 0.6466 0.7482; neighbours 6 O at 1.89–2.12 Å
W ×2 at 0.2519 0.8306 0.4897; neighbours 6 O at 1.79–2.18 Å
W ×2 at 0.7407 0.8357 0.0088; neighbours 6 O at 1.77–2.10 Å
O ×2 at 0.4418 0.6526 0.8637; neighbours 1 W at 1.88 Å, 1 Ta at 1.90 Å
O ×2 at 0.5509 0.6673 0.6327; neighbours 1 W at 1.81 Å, 1 Ta at 2.04 Å
O ×2 at 0.9721 0.1137 0.3920; neighbours 2 W at 2.04–2.09 Å, 1 Ta at 2.12 Å
O ×2 at 0.0382 0.1098 0.1138; neighbours 1 Ta at 2.03 Å, 2 W at 2.04–2.10 Å
O ×2 at 0.0014 0.3938 0.8799; neighbours 1 W at 1.80 Å, 1 Ta at 2.03 Å
O ×2 at 0.9920 0.4077 0.6211; neighbours 1 Ta at 1.89 Å, 1 W at 1.89 Å
O ×2 at 0.4500 0.1046 0.8874; neighbours 2 W at 1.79–2.10 Å
O ×2 at 0.5478 0.8873 0.1129; neighbours 2 W at 1.77–2.18 Å
Volume 132.8 Å³ per formula unit, formation energy -2473 kJ/mol

---

Ho3Co8Sn4
Space group P6_3mc (No. 186), 30 atoms in the conventional cell
Cell: a = 8.810 Å, c = 7.433 Å
Ho ×6 at 0.5248 0.4752 0.7844; neighbours 8 Co at 3.03–3.50 Å, 6 Sn at 3.15–3.25 Å, 4 Ho at 3.75–3.79 Å
Co ×2 at 0.3333 0.6667 0.6238; neighbours 4 Sn at 2.49–2.63 Å, 6 Ho at 3.16–3.32 Å
Co ×6 at 0.9011 0.0989 0.7529; neighbours 7 Co at 2.38–2.61 Å, 3 Sn at 2.62–2.65 Å, 2 Ho at 3.13 Å
Co ×6 at 0.1614 0.8386 0.9460; neighbours 4 Co at 2.47–2.59 Å, 4 Sn at 2.63–2.79 Å, 4 Ho at 3.03–3.50 Å
Co ×2 at 0.0000 0.0000 0.0004; neighbours 9 Co at 2.38–2.50 Å, 3 Sn at 2.68 Å
Sn ×2 at 0.3333 0.6667 0.9771; neighbours 4 Co at 2.63 Å, 6 Ho at 3.15–3.25 Å
Sn ×6 at 0.1720 0.8280 0.5713; neighbours 8 Co at 2.49–2.79 Å, 4 Ho at 3.15 Å
Volume 249.8 Å³ per formula unit, formation energy -554 kJ/mol
Same arrangement of atoms: Nd3Co8Sn4, Sm3Co8Sn4, Sr3Cu8Sn4, Eu3Cu8Sn4

---

NaW2Si2O5
Space group P1 (No. 1), 80 atoms in the conventional cell
Cell: a = 7.711 Å, b = 7.848 Å, c = 19.686 Å, α = 88.60 °, β = 89.91 °, γ = 88.48 °
Na: neighbours 3 to 7 O at 2.16–3.01 Å
Si: neighbours 3 to 4 O at 1.58–1.76 Å
W: neighbours 0 to 3 O at 1.98–2.69 Å, 2 to 5 W at 2.43–2.87 Å
O: neighbours 1 to 2 Si at 1.58–1.76 Å, 0 to 2 Na at 2.16–3.01 Å, 0 to 2 W at 1.98–2.69 Å
Volume 148.8 Å³ per formula unit, formation energy -1808 kJ/mol

---

SnC8N6
Space group P2_1 (No. 4), 30 atoms in the conventional cell
Cell: a = 5.519 Å, b = 11.081 Å, c = 7.671 Å, β = 93.31 °
Sn ×2 at 0.4804 0.4805 0.2719
C ×2 at 0.8739 0.2374 0.7593
C ×2 at 0.8932 0.2169 0.1880
C ×2 at 0.0103 0.3430 0.7469
C ×2 at 0.1218 0.1612 0.2107
C ×2 at 0.1376 0.3903 0.8940
C ×2 at 0.2318 0.1135 0.0670
C ×2 at 0.2444 0.1567 0.3760
C ×2 at 0.9654 0.8948 0.4180
N ×2 at 0.2422 0.4305 0.0163
N ×2 at 0.3211 0.0735 0.9463
N ×2 at 0.3440 0.1525 0.5138
N ×2 at 0.9485 0.9359 0.5566
N ×2 at 0.7604 0.1499 0.7683
N ×2 at 0.7053 0.2639 0.1660
Volume 234.2 Å³ per formula unit, formation energy 732 kJ/mol

---

Li3MnVP3O12
Space group Cc (No. 9), 160 atoms in the conventional cell
Cell: a = 11.777 Å, b = 16.551 Å, c = 9.829 Å, β = 123.76 °
Li ×4 at 0.8270 0.4257 0.1086
Li ×4 at 0.0008 0.1439 0.2507
Li ×4 at 0.9678 0.1754 0.9038
Li ×4 at 0.0348 0.6176 0.3007
Li ×4 at 0.0302 0.1759 0.5925
Li ×4 at 0.1726 0.4235 0.3868
Mn ×4 at 0.2495 0.7501 0.9984
Mn ×4 at 0.9988 0.5016 0.0024
V ×4 at 0.4983 0.4996 0.9983
V ×4 at 0.7514 0.2519 0.5008
P ×4 at 0.6831 0.4356 0.3711
P ×4 at 0.7475 0.3754 0.7478
P ×4 at 0.9372 0.3090 0.3714
P ×4 at 0.0612 0.3088 0.1246
P ×4 at 0.3134 0.4341 0.1257
P ×4 at 0.2525 0.3747 0.7511
O ×4 at 0.8058 0.3061 0.1960
O ×4 at 0.6040 0.4991 0.4013
O ×4 at 0.9019 0.1049 0.3839
O ×4 at 0.6383 0.4362 0.1905
O ×4 at 0.7387 0.3517 0.8948
O ×4 at 0.0990 0.1028 0.1147
O ×4 at 0.8514 0.5601 0.2863
O ×4 at 0.0377 0.2405 0.4078
O ×4 at 0.8565 0.1543 0.6141
O ×4 at 0.9616 0.2396 0.0882
O ×4 at 0.8315 0.5464 0.9952
O ×4 at 0.1430 0.1534 0.8858
O ×4 at 0.7984 0.3012 0.6966
O ×4 at 0.9952 0.3924 0.3841
O ×4 at 0.1928 0.3058 0.3000
O ×4 at 0.0942 0.2951 0.9921
O ×4 at 0.9027 0.2936 0.5017
O ×4 at 0.0032 0.3919 0.1146
O ×4 at 0.1970 0.3027 0.8014
O ×4 at 0.1628 0.5504 0.5006
O ×4 at 0.3573 0.4366 0.3056
O ×4 at 0.1536 0.5581 0.2167
O ×4 at 0.2591 0.3512 0.6026
O ×4 at 0.3882 0.4984 0.0908
Volume 199.1 Å³ per formula unit, formation energy -4879 kJ/mol

---

LiSn3SbP6O24
Space group P1 (No. 1), 35 atoms in the conventional cell
Cell: a = 8.323 Å, b = 8.333 Å, c = 8.831 Å, α = 90.07 °, β = 117.75 °, γ = 119.90 °
Li ×1 at 0.1769 0.6612 0.5396
Sn ×1 at 0.7037 0.8538 0.5574
Sn ×1 at 0.2867 0.6355 0.9313
Sn ×1 at 0.7109 0.3564 0.0737
Sb ×1 at 0.2961 0.1457 0.4456
P ×1 at 0.4998 0.5330 0.7507
P ×1 at 0.7873 0.2514 0.7457
P ×1 at 0.7872 0.0365 0.2517
P ×1 at 0.2120 0.9564 0.7453
P ×1 at 0.2083 0.7526 0.2537
P ×1 at 0.4939 0.4559 0.2505
O ×1 at 0.7335 0.0216 0.3962
O ×1 at 0.3523 0.4647 0.0682
O ×1 at 0.3743 0.7381 0.4199
O ×1 at 0.6596 0.6642 0.6990
O ×1 at 0.5936 0.8756 0.0759
O ×1 at 0.3259 0.3265 0.6123
O ×1 at 0.7282 0.0443 0.7197
O ×1 at 0.3656 0.6103 0.7478
O ×1 at 0.1964 0.7010 0.0842
O ×1 at 0.9997 0.3872 0.7540
O ×1 at 0.9797 0.0143 0.3075
O ×1 at 0.1500 0.7521 0.7539
O ×1 at 0.6108 0.2639 0.5828
O ×1 at 0.8572 0.2366 0.2283
O ×1 at 0.9944 0.6165 0.2469
O ×1 at 0.0291 0.9817 0.6986
O ×1 at 0.8069 0.3190 0.9158
O ×1 at 0.2570 0.9656 0.5900
O ×1 at 0.6107 0.3680 0.2381
O ×1 at 0.2624 0.9607 0.2805
O ×1 at 0.6645 0.6557 0.3888
O ×1 at 0.4155 0.1071 0.9190
O ×1 at 0.3299 0.3213 0.3036
O ×1 at 0.6210 0.5192 0.9356
Volume 447.6 Å³ per formula unit, formation energy -7830 kJ/mol

---

ZnMo8O10
Space group I4_1/amd (No. 141), 76 atoms in the conventional cell, origin choice 2
Cell: a = 5.859 Å, c = 25.018 Å
Zn ×4 at 0.5000 0.2500 0.6250
Mo ×16 at 0.0000 0.0208 0.5755
Mo ×16 at 0.0000 0.9794 0.7460
O ×8 at 0.5000 0.0000 0.5000
O ×16 at 0.5000 0.4908 0.6734
O ×16 at 0.0000 0.0180 0.3364
Volume 214.7 Å³ per formula unit, formation energy -3047 kJ/mol

---

LiVAsO5
Space group Pnma (No. 62), 32 atoms in the conventional cell
Cell: a = 7.532 Å, b = 6.456 Å, c = 7.393 Å
Li ×4 at 0.0000 0.0000 0.0000
V ×4 at 0.3266 0.7500 0.2262
As ×4 at 0.6239 0.7500 0.8727
O ×4 at 0.8104 0.7500 1.0000
O ×8 at 0.6260 0.9551 0.7335
O ×4 at 0.1184 0.7500 0.1664
O ×4 at 0.5617 0.2500 0.0064
Volume 89.9 Å³ per formula unit, formation energy -1643 kJ/mol

---

Ce2SbO2
Space group I4/mmm (No. 139), 10 atoms in the conventional cell
Cell: a = 3.973 Å, c = 13.484 Å
Ce ×4 at 0.0000 0.0000 0.3400
Sb ×2 at 0.0000 0.0000 0.0000
O ×4 at 0.0000 0.5000 0.2500
Volume 106.4 Å³ per formula unit, formation energy -1428 kJ/mol
Same arrangement of atoms: La2SbO2

---

VMo2S4
Space group C2/m (No. 12), 14 atoms in the conventional cell
Cell: a = 12.788 Å, b = 3.202 Å, c = 5.956 Å, β = 113.89 °
V ×2 at 0.5000 0.5000 0.5000
Mo ×4 at 0.7417 0.0000 0.1861
S ×4 at 0.6056 0.5000 0.9426
S ×4 at 0.8625 0.5000 0.5263
Volume 111.5 Å³ per formula unit, formation energy -615 kJ/mol

---

TlBa4Pb2BiO9
Space group P1 (No. 1), 34 atoms in the conventional cell
Cell: a = 6.289 Å, b = 8.070 Å, c = 12.614 Å, α = 90.82 °, β = 99.91 °, γ = 91.23 °
Ba ×1 at 0.5534 0.7820 0.0066
Ba ×1 at 0.4906 0.7744 0.4941
Ba ×1 at 0.9942 0.2718 0.2429
Ba ×1 at 0.0349 0.2670 0.7560
Ba ×1 at 0.9680 0.7715 0.2665
Ba ×1 at 0.0263 0.7890 0.7494
Ba ×1 at 0.5268 0.2629 0.9904
Ba ×1 at 0.4880 0.2756 0.5165
Tl ×1 at 0.0739 0.9955 0.0210
Tl ×1 at 0.0142 0.5297 0.9874
Bi ×1 at 0.9909 0.5235 0.5030
Bi ×1 at 0.9831 0.0320 0.4990
Pb ×1 at 0.4878 0.5086 0.2429
Pb ×1 at 0.5288 0.5341 0.7609
Pb ×1 at 0.4753 0.0292 0.2432
Pb ×1 at 0.5246 0.0023 0.7554
O ×1 at 0.7356 0.5189 0.1402
O ×1 at 0.7973 0.5239 0.6189
O ×1 at 0.7250 0.5864 0.3856
O ×1 at 0.6063 0.2722 0.7831
O ×1 at 0.8909 0.2772 0.4551
O ×1 at 0.0693 0.7794 0.5338
O ×1 at 0.1948 0.0319 0.3897
O ×1 at 0.3006 0.0117 0.8769
O ×1 at 0.1244 0.2863 0.0451
O ×1 at 0.2632 0.4808 0.6263
O ×1 at 0.3936 0.7628 0.2121
O ×1 at 0.2244 0.1048 0.6219
O ×1 at 0.1955 0.5201 0.3917
O ×1 at 0.2998 0.5343 0.8762
O ×1 at 0.7252 0.9560 0.3785
O ×1 at 0.8031 0.9485 0.8835
O ×1 at 0.7169 0.0342 0.1373
O ×1 at 0.7732 0.0217 0.6091
Volume 315.2 Å³ per formula unit, formation energy -3207 kJ/mol